Crystal structures (calculated, from a machine-learned potential, ±0.05 eV/atom)

### CoMo4N5
Space group Imm2 (No. 44), 20 atoms in the conventional cell
Cell: a = 2.792 Å, b = 2.842 Å, c = 24.633 Å
Co ×2 at 0.0000 0.5000 0.7958; neighbours 5 N at 1.98–2.05 Å, 2 Mo at 2.53 Å
Mo ×2 at 0.0000 0.0000 0.8807; neighbours 6 N at 2.13–2.17 Å, 2 Co at 2.53 Å, 6 Mo at 2.79–2.87 Å
Mo ×2 at 0.0000 0.5000 0.9821; neighbours 6 N at 2.16 Å, 8 Mo at 2.79–2.88 Å
Mo ×2 at 0.0000 0.0000 0.0839; neighbours 6 N at 2.14–2.18 Å, 8 Mo at 2.79–2.88 Å
Mo ×2 at 0.0000 0.5000 0.1829; neighbours 6 N at 2.15 Å, 6 Mo at 2.79–2.84 Å
N ×2 at 0.5000 0.0000 0.8156; neighbours 4 Co at 2.05 Å, 2 Mo at 2.13 Å
N ×2 at 0.5000 0.5000 0.9152; neighbours 6 Mo at 2.16 Å
N ×2 at 0.5000 0.0000 0.0162; neighbours 6 Mo at 2.16 Å
N ×2 at 0.5000 0.5000 0.1160; neighbours 6 Mo at 2.14–2.16 Å
N ×2 at 0.5000 0.0000 0.2153; neighbours 1 Co at 1.98 Å, 4 Mo at 2.15 Å
Volume 97.8 Å³ per formula unit, formation energy -0.203 eV/atom

### Co2Mo3N
Space group P4_132 (No. 213), 24 atoms in the conventional cell
Cell: a = 6.620 Å
Co ×8 at 0.5683 0.5683 0.5683; neighbours 3 Co at 2.46 Å, 9 Mo at 2.71–2.81 Å
Mo ×12 at 0.6250 0.7018 0.9518; neighbours 2 N at 2.08 Å, 6 Co at 2.71–2.81 Å, 6 Mo at 2.77–2.81 Å
N ×4 at 0.8750 0.8750 0.8750; neighbours 6 Mo at 2.08 Å
Volume 72.5 Å³ per formula unit, formation energy -0.190 eV/atom
Same arrangement of atoms: Ga2V3N, Zn2V3N, Pd2Mo3N

### Co2Mo4N
Space group Fd-3m (No. 227), 112 atoms in the conventional cell, origin choice 2
Cell: a = 11.182 Å
Co ×32 at 0.7932 0.9568 0.4568; neighbours 9 Mo at 2.41–2.87 Å, 3 Co at 2.59 Å
Mo ×48 at 0.3750 0.0642 0.3750; neighbours 2 N at 2.10 Å, 4 Co at 2.67–2.87 Å, 2 Mo at 2.87 Å
Mo ×16 at 0.0000 0.7500 0.2500; neighbours 6 Co at 2.41 Å, 6 Mo at 2.87 Å
N ×16 at 0.5000 0.0000 0.5000; neighbours 6 Mo at 2.10 Å
Volume 87.4 Å³ per formula unit, formation energy -0.170 eV/atom
Same arrangement of atoms: Fe2Mo4N, Ni2Mo4N

### Na4Co9Mo12O48
Space group P1 (No. 1), 73 atoms in the conventional cell
Cell: a = 5.210 Å, b = 10.700 Å, c = 17.614 Å, α = 91.08 °, β = 90.02 °, γ = 90.22 °
Na: neighbours 6 O at 2.23–2.50 Å
Co: neighbours 6 O at 1.83–2.26 Å
Mo: neighbours 4 O at 1.70–1.87 Å
O: neighbours 1 Mo at 1.70–1.87 Å, 0 to 2 Co at 1.83–2.26 Å, 0 to 2 Na at 2.23–2.50 Å
Volume 981.8 Å³ per formula unit, formation energy -1.825 eV/atom